## Crystal structures (computed, ±3 kJ/mol per atom)

### GdYW3O12
Space group C2 (No. 5), 68 atoms in the conventional cell
Cell: a = 7.599 Å, b = 11.298 Å, c = 11.292 Å, β = 109.29 °
Gd ×4 at 0.6653 0.8763 0.3429; neighbours 8 O at 2.33–2.44 Å
Y ×4 at 0.3321 0.1227 0.1573; neighbours 8 O at 2.30–2.41 Å
W ×4 at 0.8564 0.8922 0.7002; neighbours 5 O at 1.74–2.15 Å
W ×4 at 0.1488 0.1077 0.8043; neighbours 5 O at 1.74–2.15 Å
W ×2 at 0.5000 0.1329 0.5000; neighbours 4 O at 1.76–1.81 Å
W ×2 at 0.5000 0.8683 0.0000; neighbours 4 O at 1.76–1.81 Å
O ×4 at 0.7798 0.8169 0.5525; neighbours 1 W at 1.79 Å, 1 Gd at 2.34 Å
O ×4 at 0.2263 0.1827 0.9515; neighbours 1 W at 1.78 Å, 1 Y at 2.30 Å
O ×4 at 0.0623 0.9637 0.6730; neighbours 2 W at 1.87–2.15 Å, 1 Gd at 2.35 Å
O ×4 at 0.9405 0.0374 0.8302; neighbours 2 W at 1.88–2.15 Å, 1 Y at 2.33 Å
O ×4 at 0.4438 0.7167 0.3086; neighbours 1 W at 1.74 Å, 1 Gd at 2.41 Å
O ×4 at 0.5483 0.2831 0.1877; neighbours 1 W at 1.74 Å, 1 Y at 2.39 Å
O ×4 at 0.3704 0.2083 0.3557; neighbours 1 W at 1.81 Å, 1 Y at 2.37 Å, 1 Gd at 2.43 Å
O ×4 at 0.6282 0.7897 0.1420; neighbours 1 W at 1.81 Å, 1 Gd at 2.40 Å, 1 Y at 2.41 Å
O ×4 at 0.6686 0.0418 0.4712; neighbours 1 W at 1.76 Å, 1 Gd at 2.36 Å
O ×4 at 0.3309 0.9591 0.0292; neighbours 1 W at 1.76 Å, 1 Y at 2.34 Å
O ×4 at 0.3635 0.9523 0.2901; neighbours 1 W at 1.84 Å, 1 Gd at 2.33 Å, 1 Y at 2.40 Å
O ×4 at 0.6314 0.0487 0.2072; neighbours 1 W at 1.84 Å, 1 Y at 2.31 Å, 1 Gd at 2.44 Å
Volume 228.8 Å³ per formula unit, formation energy -4600 kJ/mol

### Gd5Y3O12
Space group I2_12_12_1 (No. 24), 80 atoms in the conventional cell
Cell: a = 10.684 Å, b = 10.688 Å, c = 10.697 Å
Gd ×4 at 0.0000 0.2500 0.9675; neighbours 6 O at 2.28–2.36 Å
Gd ×4 at 0.2500 0.5319 0.5000; neighbours 6 O at 2.27–2.35 Å
Gd ×4 at 0.2500 0.0309 0.5000; neighbours 6 O at 2.27–2.37 Å
Gd ×4 at 0.5000 0.7500 0.9688; neighbours 6 O at 2.27–2.36 Å
Gd ×4 at 0.5316 0.0000 0.7500; neighbours 6 O at 2.27–2.36 Å
Y ×8 at 0.2513 0.7497 0.2493; neighbours 6 O at 2.28 Å
Y ×4 at 0.0325 0.0000 0.7500; neighbours 6 O at 2.25–2.34 Å
O ×8 at 0.1518 0.8793 0.6123; neighbours 2 Gd at 2.27–2.30 Å, 2 Y at 2.28–2.34 Å
O ×8 at 0.1216 0.8893 0.1521; neighbours 3 Gd at 2.27–2.36 Å, 1 Y at 2.29 Å
O ×8 at 0.1195 0.3908 0.8467; neighbours 2 Y at 2.25–2.29 Å, 2 Gd at 2.31–2.36 Å
O ×8 at 0.8911 0.6503 0.8782; neighbours 2 Y at 2.26–2.29 Å, 2 Gd at 2.27–2.37 Å
O ×8 at 0.1113 0.6527 0.3788; neighbours 3 Gd at 2.28–2.35 Å, 1 Y at 2.29 Å
O ×8 at 0.6524 0.8787 0.8896; neighbours 3 Gd at 2.27–2.36 Å, 1 Y at 2.28 Å
Volume 305.3 Å³ per formula unit, formation energy -7471 kJ/mol

### Gd3Y13O24
Space group C2 (No. 5), 80 atoms in the conventional cell
Cell: a = 14.992 Å, b = 10.611 Å, c = 10.605 Å, β = 134.95 °
Gd ×4 at 0.7179 0.5000 0.9681; neighbours 6 O at 2.27–2.35 Å
Gd ×2 at 0.5000 0.9686 0.0000; neighbours 6 O at 2.27–2.36 Å
Y ×4 at 0.0017 0.7510 0.2530; neighbours 6 O at 2.27 Å
Y ×4 at 0.5016 0.7492 0.2513; neighbours 6 O at 2.27–2.29 Å
Y ×2 at 0.0000 0.5324 0.5000; neighbours 6 O at 2.25–2.33 Å
Y ×4 at 0.2505 0.7506 0.2836; neighbours 6 O at 2.25–2.33 Å
Y ×4 at 0.7821 0.5003 0.5314; neighbours 6 O at 2.24–2.33 Å
Y ×2 at 0.5000 0.5332 0.5000; neighbours 6 O at 2.25–2.32 Å
Y ×2 at 0.0000 0.9665 0.0000; neighbours 6 O at 2.25–2.32 Å
Y ×4 at 0.7503 0.7495 0.2184; neighbours 6 O at 2.24–2.33 Å
O ×4 at 0.1409 0.6511 0.5215; neighbours 4 Y at 2.24–2.33 Å
O ×4 at 0.6430 0.8483 0.2642; neighbours 3 Y at 2.24–2.28 Å, 1 Gd at 2.36 Å
O ×4 at 0.8696 0.8912 0.7181; neighbours 4 Y at 2.24–2.33 Å
O ×4 at 0.6303 0.6093 0.4787; neighbours 4 Y at 2.24–2.33 Å
O ×4 at 0.4022 0.6202 0.0100; neighbours 3 Y at 2.25–2.29 Å, 1 Gd at 2.35 Å
O ×4 at 0.0980 0.8797 0.7057; neighbours 3 Y at 2.25–2.28 Å, 1 Gd at 2.35 Å
O ×4 at 0.8613 0.8462 0.9806; neighbours 3 Y at 2.25–2.32 Å, 1 Gd at 2.30 Å
O ×4 at 0.3611 0.6533 0.2420; neighbours 3 Y at 2.25–2.32 Å, 1 Gd at 2.30 Å
O ×4 at 0.1284 0.6108 0.7795; neighbours 3 Y at 2.26–2.33 Å, 1 Gd at 2.27 Å
O ×4 at 0.3707 0.8874 0.0227; neighbours 2 Gd at 2.27–2.28 Å, 2 Y at 2.27–2.33 Å
O ×4 at 0.5982 0.8802 0.4885; neighbours 4 Y at 2.25–2.33 Å
O ×4 at 0.9003 0.6215 0.7891; neighbours 3 Y at 2.26–2.33 Å, 1 Gd at 2.27 Å
Volume 597.0 Å³ per formula unit, formation energy -15252 kJ/mol